Crystal structures (calculated, ±5 kJ/mol per atom)

### K2Zn3H4P4O12
Space group P2_1/c (No. 14), 100 atoms in the conventional cell
Cell: a = 12.327 Å, b = 13.616 Å, c = 8.485 Å, β = 90.47 °
K ×4; neighbours 8 O at 2.64–3.38 Å
K ×4; neighbours 7 O at 2.71–2.96 Å
Zn ×4; neighbours 4 O at 1.92–1.94 Å
Zn ×4; neighbours 4 O at 1.91–1.95 Å
Zn ×4; neighbours 4 O at 1.93–1.95 Å
P ×4; neighbours 1 H at 1.39 Å, 3 O at 1.52 Å
P ×4; neighbours 1 H at 1.39 Å, 3 O at 1.51–1.53 Å
P ×4; neighbours 1 H at 1.40 Å, 3 O at 1.52 Å
P ×4; neighbours 1 H at 1.40 Å, 3 O at 1.52 Å
H ×4; neighbours 1 P at 1.39 Å
H ×4; neighbours 1 P at 1.39 Å
H ×4; neighbours 1 P at 1.40 Å
H ×4; neighbours 1 P at 1.40 Å
O ×4; neighbours 1 P at 1.52 Å, 1 Zn at 1.94 Å, 2 K at 2.87–3.38 Å
O ×4; neighbours 1 P at 1.52 Å, 1 Zn at 1.94 Å, 2 K at 2.78–3.38 Å
O ×4; neighbours 1 P at 1.53 Å, 1 Zn at 1.94 Å, 1 K at 2.81 Å
O ×4; neighbours 1 P at 1.51 Å, 1 Zn at 1.92 Å, 1 K at 2.87 Å
O ×4; neighbours 1 P at 1.53 Å, 1 Zn at 1.94 Å, 2 K at 2.89–2.96 Å
O ×4; neighbours 1 P at 1.52 Å, 1 Zn at 1.95 Å, 1 K at 2.71 Å
O ×4; neighbours 1 P at 1.53 Å, 1 Zn at 1.94 Å, 1 K at 2.71 Å
O ×4; neighbours 1 P at 1.52 Å, 1 Zn at 1.91 Å, 1 K at 2.73 Å
O ×4; neighbours 1 P at 1.52 Å, 1 Zn at 1.93 Å, 1 K at 2.66 Å
O ×4; neighbours 1 P at 1.52 Å, 1 Zn at 1.94 Å, 1 K at 2.82 Å
O ×4; neighbours 1 P at 1.52 Å, 1 Zn at 1.93 Å, 1 K at 2.64 Å
O ×4; neighbours 1 P at 1.52 Å, 1 Zn at 1.95 Å, 1 K at 2.69 Å
Volume 356.0 Å³ per formula unit, formation energy -4752 kJ/mol

---

### KZrHP2O8
Space group P2/c (No. 13), 52 atoms in the conventional cell
Cell: a = 9.216 Å, b = 5.352 Å, c = 16.568 Å, β = 114.42 °
K ×2; neighbours 8 O at 2.79–2.94 Å
K ×2; neighbours 8 O at 2.76–3.04 Å
Zr ×4; neighbours 6 O at 2.02–2.10 Å
P ×4; neighbours 4 O at 1.51–1.57 Å
P ×4; neighbours 4 O at 1.51–1.54 Å
H ×4; neighbours 1 O at 1.02 Å
O ×4; neighbours 1 P at 1.52 Å, 1 Zr at 2.10 Å, 1 K at 2.84 Å
O ×4; neighbours 1 P at 1.51 Å, 1 Zr at 2.06 Å
O ×4; neighbours 1 P at 1.52 Å, 1 Zr at 2.10 Å, 1 K at 2.94 Å
O ×4; neighbours 1 P at 1.53 Å, 1 Zr at 2.02 Å
O ×4; neighbours 1 P at 1.54 Å, 1 Zr at 2.05 Å, 1 K at 2.79 Å
O ×4; neighbours 1 P at 1.54 Å, 1 Zr at 2.05 Å, 1 K at 2.85 Å
O ×4; neighbours 1 H at 1.02 Å, 1 P at 1.57 Å, 2 K at 2.80–3.04 Å
O ×4; neighbours 1 P at 1.51 Å, 2 K at 2.76–2.83 Å
Volume 186.0 Å³ per formula unit, formation energy -3450 kJ/mol

---

### K2PbH6O6
Space group R-3 (No. 148), 45 atoms in the conventional cell
Cell: a = 6.578 Å, c = 12.778 Å
K ×6; neighbours 9 O at 2.78–3.04 Å
H ×18; neighbours 1 O at 0.98 Å
Pb ×3; neighbours 6 O at 2.15 Å
O ×18; neighbours 1 H at 0.98 Å, 1 Pb at 2.15 Å, 3 K at 2.78–3.04 Å
Volume 159.6 Å³ per formula unit, formation energy -1893 kJ/mol
Same arrangement of atoms: K2SnH6O6